## Crystal structure (calculated, ±0.05 eV/atom)

### ErRh7B4
Space group Pmm2 (No. 25), 12 atoms in the conventional cell
Cell: a = 2.896 Å, b = 9.410 Å, c = 5.455 Å
Er ×1 at 0.5000 0.0000 0.9994; neighbours 2 Er at 2.90 Å, 12 Rh at 3.04–3.19 Å, 6 B at 3.13–3.15 Å
B ×2 at 0.5000 0.3329 0.0028; neighbours 6 Rh at 2.13–2.15 Å, 1 Er at 3.13 Å
B ×2 at 0.5000 0.8331 0.4989; neighbours 6 Rh at 2.14 Å, 2 Er at 3.15 Å
Rh ×1 at 0.0000 0.5000 0.9753; neighbours 4 B at 2.14 Å, 10 Rh at 2.67–3.24 Å
Rh ×1 at 0.0000 0.0000 0.4891; neighbours 4 B at 2.14 Å, 6 Rh at 2.73–2.90 Å, 4 Er at 3.04–3.14 Å
Rh ×2 at 0.0000 0.2471 0.7529; neighbours 4 B at 2.14 Å, 8 Rh at 2.67–3.09 Å, 2 Er at 3.05 Å
Rh ×2 at 0.0000 0.7387 0.2602; neighbours 4 B at 2.13 Å, 8 Rh at 2.69–2.99 Å, 2 Er at 3.19 Å
Rh ×1 at 0.5000 0.5000 0.5067; neighbours 14 Rh at 2.90–3.24 Å
Volume 148.7 Å³ per formula unit, formation energy -0.332 eV/atom